# Crystal structure (calculated, machine-learned potential, ±0.7 kcal/mol per atom)

### Mg2Al4FeP4O24
Space group P1 (No. 1), 35 atoms in the conventional cell
Cell: a = 5.067 Å, b = 7.302 Å, c = 11.239 Å, α = 82.32 °, β = 89.63 °, γ = 71.52 °
Mg ×1 at 0.0098 0.9388 0.2726; neighbours 6 O at 1.97–2.15 Å
Mg ×1 at 0.9821 0.0764 0.7298; neighbours 6 O at 2.03–2.15 Å
Al ×1 at 0.4860 0.5082 0.0015; neighbours 6 O at 1.80–2.10 Å
Al ×1 at 0.6065 0.3673 0.3179; neighbours 5 O at 1.72–1.94 Å
Al ×1 at 0.4443 0.5977 0.6927; neighbours 5 O at 1.79–1.91 Å
Al ×1 at 0.0032 0.0064 0.4937; neighbours 6 O at 1.74–1.99 Å
Fe ×1 at 0.9933 0.0060 0.0004; neighbours 6 O at 1.94–2.20 Å
P ×1 at 0.4008 0.2600 0.5683; neighbours 4 O at 1.50–1.56 Å
P ×1 at 0.6177 0.7213 0.4368; neighbours 4 O at 1.52–1.55 Å
P ×1 at 0.4151 0.1584 0.1305; neighbours 4 O at 1.50–1.56 Å
P ×1 at 0.5712 0.8553 0.8658; neighbours 4 O at 1.51–1.55 Å
O ×1 at 0.3405 0.3924 0.6670; neighbours 1 P at 1.53 Å, 1 Al at 1.80 Å
O ×1 at 0.6667 0.5910 0.3384; neighbours 1 P at 1.52 Å, 1 Al at 1.80 Å
O ×1 at 0.3740 0.3721 0.4447; neighbours 1 P at 1.50 Å, 1 Al at 1.84 Å
O ×1 at 0.6447 0.6043 0.5615; neighbours 1 P at 1.52 Å, 1 Al at 1.79 Å
O ×1 at 0.2693 0.9952 0.8722; neighbours 1 P at 1.55 Å, 1 Fe at 1.99 Å, 1 Mg at 2.06 Å
O ×1 at 0.7168 0.0177 0.1232; neighbours 1 P at 1.56 Å, 1 Fe at 1.95 Å, 1 Mg at 2.14 Å
O ×1 at 0.3902 0.2486 0.2439; neighbours 1 P at 1.50 Å, 1 Al at 1.86 Å
O ×1 at 0.5970 0.7683 0.7499; neighbours 1 P at 1.51 Å, 1 Al at 1.84 Å
O ×1 at 0.3434 0.3106 0.0189; neighbours 1 P at 1.52 Å, 1 Al at 1.80 Å
O ×1 at 0.6386 0.7005 0.9752; neighbours 1 P at 1.52 Å, 1 Al at 1.80 Å
O ×1 at 0.7011 0.1153 0.5937; neighbours 1 P at 1.56 Å, 1 Al at 1.92 Å, 1 Mg at 2.03 Å
O ×1 at 0.3209 0.8693 0.4137; neighbours 1 P at 1.55 Å, 1 Al at 1.90 Å, 1 Mg at 2.14 Å
O ×1 at 0.1539 0.6789 0.1882; neighbours 1 O at 1.32 Å, 1 Mg at 2.15 Å
O ×1 at 0.8121 0.3415 0.8021; neighbours 1 O at 1.32 Å, 1 Mg at 2.12 Å
O ×1 at 0.8932 0.1658 0.3606; neighbours 2 Al at 1.72–1.74 Å, 1 Mg at 1.97 Å
O ×1 at 0.1349 0.8233 0.6400; neighbours 2 Al at 1.91–1.95 Å, 1 Mg at 2.15 Å
O ×1 at 0.2162 0.0373 0.1311; neighbours 1 P at 1.54 Å, 1 Fe at 1.94 Å, 1 Mg at 2.07 Å
O ×1 at 0.7736 0.9732 0.8658; neighbours 1 P at 1.53 Å, 1 Fe at 1.97 Å, 1 Mg at 2.05 Å
O ×1 at 0.1945 0.1413 0.5852; neighbours 1 P at 1.55 Å, 1 Al at 1.96 Å, 1 Mg at 2.03 Å
O ×1 at 0.8335 0.8304 0.4252; neighbours 1 P at 1.54 Å, 1 Al at 1.99 Å, 1 Mg at 2.11 Å
O ×1 at 0.1650 0.7080 0.0703; neighbours 1 O at 1.32 Å, 1 Al at 2.04 Å, 1 Fe at 2.11 Å
O ×1 at 0.8103 0.3122 0.9205; neighbours 1 O at 1.32 Å, 1 Al at 2.10 Å, 1 Fe at 2.20 Å
O ×1 at 0.6729 0.4194 0.1487; neighbours 2 Al at 1.84–1.94 Å
O ×1 at 0.3069 0.5874 0.8498; neighbours 2 Al at 1.87–1.90 Å
Volume 390.6 Å³ per formula unit, formation energy -1896 kcal/mol

# Polymorphs of AlH4NF4 (±6 kJ/mol)

1) P4_2/mbc, 79.9 Å³ per formula unit, energy above the lowest 0.0 kJ/mol
   Al: 6 F at 1.77–1.81 Å
   H: 1 N at 1.03 Å
   N: 4 H at 1.03 Å
   F: 1 to 2 Al at 1.77–1.81 Å

2) P4_2/ncm, 84.4 Å³ per formula unit, energy above the lowest 9.3 kJ/mol
   Al: 6 F at 1.74–1.88 Å
   H: 1 N at 1.02 Å
   N: 4 H at 1.02 Å
   F: 1 to 2 Al at 1.74–1.88 Å

# Crystal structure (±0.05 eV per atom)

### AlH3O3
Space group P1 (No. 1), 56 atoms in the conventional cell
Cell: a = 5.039 Å, b = 8.595 Å, c = 9.248 Å, α = 88.28 °, β = 89.39 °, γ = 88.56 °
Al ×1 at 0.9676 0.1581 0.4909
Al ×1 at 0.5270 0.6584 0.5157
Al ×1 at 0.5005 0.8490 0.0084
Al ×1 at 0.9818 0.3347 0.9825
Al ×1 at 0.0161 0.8271 0.5122
Al ×1 at 0.4675 0.3279 0.4909
Al ×1 at 0.5068 0.1883 0.9793
Al ×1 at 0.9855 0.6649 0.0164
H ×1 at 0.1811 0.5383 0.3866
H ×1 at 0.3146 0.0147 0.6136
H ×1 at 0.6682 0.4809 0.1231
H ×1 at 0.6445 0.9972 0.7833
H ×1 at 0.6403 0.4387 0.7139
H ×1 at 0.6676 0.9658 0.3923
H ×1 at 0.3135 0.4890 0.8906
H ×1 at 0.1695 0.0381 0.1075
H ×1 at 0.3457 0.1099 0.3152
H ×1 at 0.1501 0.6055 0.6940
H ×1 at 0.8542 0.8958 0.1833
H ×1 at 0.7213 0.7665 0.7239
H ×1 at 0.8404 0.3861 0.3213
H ×1 at 0.1850 0.2200 0.7737
H ×1 at 0.3577 0.6183 0.1774
H ×1 at 0.8299 0.6870 0.3050
H ×1 at 0.6801 0.2121 0.6980
H ×1 at 0.2854 0.3036 0.1954
H ×1 at 0.2053 0.7968 0.7845
H ×1 at 0.0896 0.9428 0.8680
H ×1 at 0.0207 0.4005 0.6083
H ×1 at 0.3280 0.8095 0.3061
H ×1 at 0.6301 0.5860 0.8836
H ×1 at 0.7912 0.1997 0.1954
O ×1 at 0.3700 0.5143 0.3888
O ×1 at 0.1249 0.0012 0.6109
O ×1 at 0.8579 0.4939 0.1179
O ×1 at 0.6370 0.0029 0.8870
O ×1 at 0.6253 0.4747 0.6113
O ×1 at 0.8569 0.9822 0.3896
O ×1 at 0.1274 0.5194 0.8872
O ×1 at 0.3590 0.0167 0.1051
O ×1 at 0.2759 0.1881 0.3787
O ×1 at 0.2180 0.6912 0.6354
O ×1 at 0.7967 0.8157 0.1204
O ×1 at 0.6775 0.3412 0.8753
O ×1 at 0.7084 0.8010 0.6233
O ×1 at 0.7675 0.2980 0.3733
O ×1 at 0.1860 0.1937 0.8764
O ×1 at 0.2934 0.7005 0.1124
O ×1 at 0.8520 0.6664 0.4073
O ×1 at 0.6475 0.1695 0.6032
O ×1 at 0.3086 0.3300 0.0940
O ×1 at 0.1717 0.8387 0.8835
O ×1 at 0.1410 0.3131 0.5940
O ×1 at 0.3442 0.8216 0.4088
O ×1 at 0.6833 0.6916 0.9008
O ×1 at 0.8198 0.1765 0.0945
Volume 50.0 Å³ per formula unit, formation energy -13.67 eV per formula unit

### LiAlH2Si2O7
Space group P1 (No. 1), 26 atoms in the conventional cell
Cell: a = 4.915 Å, b = 7.602 Å, c = 8.560 Å, α = 114.49 °, β = 90.05 °, γ = 90.12 °
Li ×1 at 0.8700 0.1301 0.3023; neighbours 4 O at 1.92–1.99 Å
Li ×1 at 0.3674 0.8476 0.6878; neighbours 4 O at 1.94–2.00 Å
Al ×1 at 0.8779 0.0643 0.6218; neighbours 4 O at 1.72–1.75 Å
Al ×1 at 0.3659 0.0945 0.1012; neighbours 4 O at 1.71–1.76 Å
Si ×1 at 0.2976 0.5151 0.1096; neighbours 4 O at 1.58–1.63 Å
Si ×1 at 0.3784 0.9380 0.3814; neighbours 4 O at 1.61 Å
Si ×1 at 0.7993 0.4985 0.8985; neighbours 4 O at 1.58–1.63 Å
Si ×1 at 0.8660 0.9033 0.8942; neighbours 4 O at 1.61 Å
H ×1 at 0.6663 0.4655 0.4721; neighbours 1 O at 0.98 Å
H ×1 at 0.8117 0.4599 0.3117; neighbours 1 O at 0.97 Å
H ×1 at 0.1686 0.5088 0.5206; neighbours 1 O at 0.98 Å
H ×1 at 0.3086 0.5181 0.6837; neighbours 1 O at 0.97 Å
O ×1 at 0.3293 0.5600 0.5921; neighbours 2 H at 0.97 Å, 1 Li at 2.00 Å
O ×1 at 0.1869 0.9549 0.9131; neighbours 1 Si at 1.62 Å, 1 Al at 1.75 Å, 1 Li at 1.97 Å
O ×1 at 0.8260 0.6753 0.8421; neighbours 2 Si at 1.61 Å
O ×1 at 0.7383 0.9418 0.7370; neighbours 1 Si at 1.62 Å, 1 Al at 1.75 Å, 1 Li at 1.94 Å
O ×1 at 0.9010 0.3085 0.7444; neighbours 1 Si at 1.58 Å, 1 Al at 1.72 Å
O ×1 at 0.2004 0.9683 0.5491; neighbours 1 Si at 1.62 Å, 1 Al at 1.75 Å, 1 Li at 1.96 Å
O ×1 at 0.2421 0.0432 0.2705; neighbours 1 Si at 1.62 Å, 1 Al at 1.76 Å, 1 Li at 1.93 Å
O ×1 at 0.7102 0.0302 0.0720; neighbours 1 Si at 1.62 Å, 1 Al at 1.75 Å, 1 Li at 1.96 Å
O ×1 at 0.3244 0.3373 0.1598; neighbours 1 Si at 1.58 Å, 1 Al at 1.71 Å
O ×1 at 0.9807 0.5438 0.0703; neighbours 2 Si at 1.63 Å
O ×1 at 0.4033 0.7068 0.2683; neighbours 2 Si at 1.61 Å
O ×1 at 0.6807 0.0235 0.4399; neighbours 1 Si at 1.61 Å, 1 Al at 1.75 Å, 1 Li at 1.92 Å
O ×1 at 0.4799 0.4855 0.9420; neighbours 2 Si at 1.63 Å
O ×1 at 0.8292 0.4168 0.4026; neighbours 2 H at 0.97 Å, 1 Li at 1.99 Å
Volume 145.5 Å³ per formula unit, formation energy -35.28 eV per formula unit

# Polymorphs of MgAl2H8 (±7 kJ/mol)

A) P-1, 132.2 Å³ per formula unit, relative energy 0.0 kJ/mol; a = 5.133 Å, b = 5.160 Å, c = 5.740 Å, α = 91.0 °, β = 90.1 °, γ = 119.5 °
   Mg (0.000, 0.000, 0.000): 6 H at 1.86–1.89 Å
   Al (0.667, 0.328, 0.299): 4 H at 1.59–1.61 Å
   H (0.820, 0.632, 0.156): 1 Al at 1.61 Å, 1 Mg at 1.89 Å
   H (0.326, 0.137, 0.206): 1 Al at 1.61 Å, 1 Mg at 1.87 Å
   H (0.823, 0.138, 0.215): 1 Al at 1.61 Å, 1 Mg at 1.86 Å
   H (0.317, 0.631, 0.426): 1 Al at 1.59 Å

B) P-3m1, 134.6 Å³ per formula unit, relative energy 0.3 kJ/mol; a = 5.167 Å, c = 5.822 Å
   Mg (0.000, 0.000, 0.000): 6 H at 1.87 Å
   Al (0.333, 0.667, 0.702): 4 H at 1.59–1.61 Å
   H (0.832, 0.168, 0.192): 1 Al at 1.61 Å, 1 Mg at 1.87 Å
   H (0.333, 0.667, 0.429): 1 Al at 1.59 Å

C) P-1, 131.3 Å³ per formula unit, relative energy 0.0 kJ/mol; a = 5.138 Å, b = 5.162 Å, c = 5.701 Å, α = 88.6 °, β = 89.6 °, γ = 60.3 °
   Mg (0.500, 0.000, 0.500): 6 H at 1.86–1.90 Å
   Al (0.839, 0.327, 0.202): 4 H at 1.59–1.61 Å
   H (0.690, 0.625, 0.353): 1 Al at 1.61 Å, 1 Mg at 1.90 Å
   H (0.183, 0.129, 0.286): 1 Al at 1.61 Å, 1 Mg at 1.87 Å
   H (0.686, 0.133, 0.285): 1 Al at 1.61 Å, 1 Mg at 1.86 Å
   H (0.184, 0.623, 0.075): 1 Al at 1.59 Å

# Crystal structure (±1.2 kcal/mol per atom)

LiAlH4
Space group P2_1/c (No. 14), 24 atoms in the conventional cell
Cell: a = 4.775 Å, b = 7.736 Å, c = 7.693 Å, β = 112.26 °
Li ×4 at 0.0755 0.9639 0.8264; neighbours 5 H at 1.83–1.97 Å
Al ×4 at 0.6408 0.7013 0.9313; neighbours 4 H at 1.60–1.63 Å
H ×4 at 0.6762 0.5979 0.7596; neighbours 1 Al at 1.61 Å, 1 Li at 1.87 Å
H ×4 at 0.8585 0.8709 0.9779; neighbours 1 Al at 1.63 Å, 2 Li at 1.91–1.97 Å
H ×4 at 0.7423 0.5811 0.1151; neighbours 1 Al at 1.61 Å, 1 Li at 1.83 Å
H ×4 at 0.2964 0.7633 0.8723; neighbours 1 Al at 1.60 Å, 1 Li at 1.83 Å
Volume 65.8 Å³ per formula unit, formation energy -29 kcal/mol